Relaxed crystal structures (calculated, machine-learned potential, ±0.05 eV/atom)

### GaN
Space group P1 (No. 1), 100 atoms in the conventional cell
Cell: a = 10.601 Å, b = 11.225 Å, c = 11.791 Å, α = 86.87 °, β = 88.22 °, γ = 87.64 °
Ga: neighbours 0 to 4 N at 1.78–2.27 Å, 0 to 2 Ga at 2.35–2.47 Å
N: neighbours 0 to 3 N at 1.10–1.51 Å, 0 to 4 Ga at 1.78–2.27 Å
Volume 28.0 Å³ per formula unit, formation energy 0.146 eV/atom

### GaN
Space group P1 (No. 1), 100 atoms in the conventional cell
Cell: a = 11.841 Å, b = 12.114 Å, c = 13.651 Å, α = 92.36 °, β = 93.74 °, γ = 94.03 °
Ga: neighbours 0 to 2 N at 1.87–2.36 Å, 0 to 4 Ga at 2.47–3.03 Å
N: neighbours 0 to 1 N at 1.10 Å, 0 to 4 Ga at 1.87–2.36 Å
Volume 38.9 Å³ per formula unit, formation energy 0.177 eV/atom

### GaN
Space group P1 (No. 1), 100 atoms in the conventional cell
Cell: a = 10.992 Å, b = 11.586 Å, c = 12.242 Å, α = 91.11 °, β = 90.42 °, γ = 95.21 °
Ga: neighbours 0 to 4 N at 1.84–2.33 Å, 0 to 4 Ga at 2.41–2.74 Å
N: neighbours 0 to 1 N at 1.10–1.52 Å, 0 to 5 Ga at 1.84–2.33 Å
Volume 31.0 Å³ per formula unit, formation energy 0.125 eV/atom

### GaN
Space group P1 (No. 1), 100 atoms in the conventional cell
Cell: a = 11.167 Å, b = 11.371 Å, c = 11.905 Å, α = 89.75 °, β = 82.99 °, γ = 85.50 °
Ga: neighbours 0 to 4 N at 1.83–2.36 Å, 0 to 3 Ga at 2.36–2.45 Å
N: neighbours 0 to 2 N at 1.10–1.56 Å, 0 to 4 Ga at 1.83–2.36 Å
Volume 29.9 Å³ per formula unit, formation energy 0.173 eV/atom

### GaN
Space group P1 (No. 1), 100 atoms in the conventional cell
Cell: a = 10.742 Å, b = 11.701 Å, c = 11.901 Å, α = 89.98 °, β = 89.50 °, γ = 83.99 °
Ga: neighbours 0 to 4 N at 1.83–2.41 Å, 0 to 3 Ga at 2.38–2.48 Å
N: neighbours 0 to 2 N at 1.10–1.47 Å, 0 to 5 Ga at 1.83–2.41 Å
Volume 29.8 Å³ per formula unit, formation energy 0.153 eV/atom

### GaN
Space group P1 (No. 1), 100 atoms in the conventional cell
Cell: a = 11.123 Å, b = 11.214 Å, c = 11.342 Å, α = 92.62 °, β = 96.29 °, γ = 91.03 °
Ga: neighbours 1 to 4 N at 1.85–2.23 Å, 0 to 3 Ga at 2.36–2.48 Å
N: neighbours 0 to 2 N at 1.10–1.53 Å, 0 to 5 Ga at 1.85–2.23 Å
Volume 28.1 Å³ per formula unit, formation energy 0.145 eV/atom

### Na3GaN2
Space group Ia-3 (No. 206), 96 atoms in the conventional cell
Cell: a = 10.697 Å
Na ×48 at 0.6006 0.6586 0.8676; neighbours 4 N at 2.33–2.67 Å
Ga ×16 at 0.6080 0.6080 0.6080; neighbours 4 N at 2.00–2.11 Å
N ×8 at 0.0000 0.0000 0.0000; neighbours 2 Ga at 2.00 Å, 6 Na at 2.46 Å
N ×24 at 0.7500 0.6918 0.5000; neighbours 2 Ga at 2.11 Å, 6 Na at 2.33–2.67 Å
Volume 76.5 Å³ per formula unit, formation energy -0.053 eV/atom
Same arrangement of atoms: Na3TiN2, Na3NiN2, Na3ScN2, Na3AlN2

### Nd3GaN
Space group R3m (No. 160), 15 atoms in the conventional cell
Cell: a = 8.230 Å, c = 10.376 Å
Nd ×9 at 0.4877 0.9754 0.4344; neighbours 1 N at 2.21 Å
Ga ×3 at 0.3333 0.6667 0.6208; neighbours 1 N at 2.18 Å
N ×3 at 0.3333 0.6667 0.4109; neighbours 1 Ga at 2.18 Å, 3 Nd at 2.21 Å
Volume 203.0 Å³ per formula unit, formation energy -0.024 eV/atom
Same arrangement of atoms: Ca3SnN, Nd3AlN